Relaxed crystal structures (calculated, from a machine-learned potential, ±0.05 eV per atom)

### Na3Li3Mn2C2P2O14
Space group P1 (No. 1), 52 atoms in the conventional cell
Cell: a = 6.637 Å, b = 8.685 Å, c = 10.002 Å, α = 88.74 °, β = 89.79 °, γ = 88.54 °
Na ×1 at 0.7717 0.9144 0.1210; neighbours 6 O at 2.25–2.68 Å
Na ×1 at 0.7680 0.9124 0.6220; neighbours 6 O at 2.18–2.63 Å
Na ×1 at 0.0037 0.7435 0.8700; neighbours 7 O at 2.23–2.91 Å
Na ×1 at 0.4962 0.7547 0.8832; neighbours 6 O at 2.23–2.56 Å
Na ×1 at 0.5023 0.2461 0.1287; neighbours 7 O at 2.31–2.69 Å
Na ×1 at 0.5018 0.2477 0.6226; neighbours 7 O at 2.36–2.77 Å
Li ×1 at 0.9798 0.7248 0.3868; neighbours 4 O at 2.06–2.13 Å
Li ×1 at 0.5645 0.7133 0.3831; neighbours 3 O at 1.98–2.01 Å
Li ×1 at 0.0305 0.2781 0.1073; neighbours 4 O at 1.99–2.16 Å
Li ×1 at 0.0375 0.2765 0.6214; neighbours 4 O at 2.06–2.10 Å
Li ×1 at 0.1803 0.0806 0.3657; neighbours 4 O at 1.94–2.43 Å
Li ×1 at 0.2350 0.1074 0.8826; neighbours 4 O at 1.98–2.27 Å
Mn ×1 at 0.2434 0.6416 0.1223; neighbours 6 O at 2.09–2.68 Å
Mn ×1 at 0.2541 0.6417 0.6015; neighbours 6 O at 2.10–2.68 Å
Mn ×1 at 0.7703 0.3438 0.3852; neighbours 6 O at 2.10–2.28 Å
Mn ×1 at 0.7566 0.3600 0.8891; neighbours 6 O at 2.11–2.25 Å
P ×1 at 0.7562 0.5843 0.1518; neighbours 4 O at 1.53–1.55 Å
P ×1 at 0.7571 0.5796 0.6363; neighbours 4 O at 1.53 Å
P ×1 at 0.2511 0.4088 0.3506; neighbours 4 O at 1.52–1.55 Å
P ×1 at 0.2542 0.4112 0.8567; neighbours 4 O at 1.53–1.55 Å
C ×1 at 0.2215 0.9613 0.1328; neighbours 3 O at 1.29 Å
C ×1 at 0.2271 0.9597 0.6388; neighbours 3 O at 1.28–1.30 Å
C ×1 at 0.7450 0.0400 0.3690; neighbours 3 O at 1.28 Å
C ×1 at 0.7595 0.0617 0.8658; neighbours 3 O at 1.28 Å
O ×1 at 0.7423 0.8922 0.3610; neighbours 1 C at 1.29 Å, 2 Li at 1.98–2.13 Å, 2 Na at 2.41–2.63 Å
O ×1 at 0.7496 0.9155 0.8535; neighbours 1 C at 1.28 Å, 4 Na at 2.23–2.68 Å
O ×1 at 0.2409 0.9248 0.0092; neighbours 1 C at 1.29 Å, 1 Li at 2.01 Å, 2 Na at 2.56–2.67 Å, 1 Mn at 2.68 Å
O ×1 at 0.2025 0.9344 0.5146; neighbours 1 C at 1.28 Å, 1 Li at 1.94 Å, 1 Mn at 2.68 Å
O ×1 at 0.2066 0.8566 0.2248; neighbours 1 C at 1.29 Å, 1 Mn at 2.16 Å, 1 Li at 2.43 Å
O ×1 at 0.2546 0.8436 0.7212; neighbours 1 C at 1.30 Å, 1 Mn at 2.14 Å, 2 Na at 2.39 Å
O ×1 at 0.9282 0.6761 0.0906; neighbours 1 P at 1.53 Å, 1 Mn at 2.13 Å, 2 Na at 2.32 Å
O ×1 at 0.5595 0.6747 0.1200; neighbours 1 P at 1.54 Å, 1 Mn at 2.12 Å, 2 Na at 2.49–2.54 Å
O ×1 at 0.9358 0.6773 0.5903; neighbours 1 P at 1.54 Å, 1 Li at 2.09 Å, 1 Mn at 2.13 Å, 2 Na at 2.33–2.91 Å
O ×1 at 0.5687 0.6629 0.5772; neighbours 1 P at 1.54 Å, 1 Li at 1.98 Å, 1 Mn at 2.11 Å, 1 Na at 2.62 Å
O ×1 at 0.7800 0.5747 0.3063; neighbours 1 P at 1.55 Å, 2 Li at 2.01–2.06 Å, 1 Mn at 2.14 Å
O ×1 at 0.2374 0.5772 0.3979; neighbours 1 P at 1.55 Å, 1 Li at 2.11 Å, 1 Mn at 2.13 Å
O ×1 at 0.7449 0.5768 0.7903; neighbours 1 P at 1.54 Å, 1 Mn at 2.11 Å, 2 Na at 2.42 Å
O ×1 at 0.2616 0.5714 0.9161; neighbours 1 P at 1.53 Å, 1 Mn at 2.17 Å, 2 Na at 2.27 Å
O ×1 at 0.7580 0.4190 0.1004; neighbours 1 P at 1.54 Å, 1 Li at 2.16 Å, 1 Mn at 2.19 Å, 1 Na at 2.31 Å
O ×1 at 0.2193 0.4166 0.1979; neighbours 1 P at 1.54 Å, 1 Li at 1.99 Å, 1 Mn at 2.09 Å, 1 Na at 2.47 Å
O ×1 at 0.7780 0.4134 0.5898; neighbours 1 P at 1.53 Å, 1 Li at 2.09 Å, 1 Mn at 2.15 Å, 1 Na at 2.38 Å
O ×1 at 0.2334 0.4286 0.7030; neighbours 1 P at 1.55 Å, 1 Li at 2.06 Å, 1 Mn at 2.10 Å, 1 Na at 2.49 Å
O ×1 at 0.4546 0.3331 0.3838; neighbours 1 P at 1.52 Å, 1 Mn at 2.10 Å, 2 Na at 2.50–2.69 Å
O ×1 at 0.0896 0.3052 0.4151; neighbours 1 P at 1.55 Å, 2 Li at 2.10 Å, 1 Mn at 2.16 Å
O ×1 at 0.4413 0.3108 0.8903; neighbours 1 P at 1.53 Å, 1 Mn at 2.15 Å, 1 Li at 2.27 Å, 2 Na at 2.47–2.77 Å
O ×1 at 0.0760 0.3184 0.9120; neighbours 1 P at 1.54 Å, 2 Li at 2.00–2.12 Å, 1 Mn at 2.15 Å
O ×1 at 0.7682 0.1251 0.2633; neighbours 1 C at 1.29 Å, 1 Mn at 2.28 Å, 2 Na at 2.34–2.43 Å
O ×1 at 0.7709 0.1507 0.7619; neighbours 1 C at 1.28 Å, 1 Mn at 2.24 Å, 2 Na at 2.39–2.52 Å
O ×1 at 0.7311 0.1066 0.4815; neighbours 1 C at 1.28 Å, 2 Na at 2.18–2.40 Å, 1 Mn at 2.28 Å
O ×1 at 0.7587 0.1212 0.9821; neighbours 1 C at 1.28 Å, 2 Na at 2.25–2.49 Å, 1 Mn at 2.25 Å
O ×1 at 0.2165 0.1034 0.1667; neighbours 1 C at 1.29 Å, 2 Li at 2.01 Å, 1 Na at 2.32 Å
O ×1 at 0.2244 0.0966 0.6851; neighbours 1 C at 1.29 Å, 2 Li at 1.98–2.06 Å, 1 Na at 2.36 Å
Volume 288.1 Å³ per formula unit, formation energy -59.90 eV per formula unit

### Li6Mn2OF11
Space group P1 (No. 1), 20 atoms in the conventional cell
Cell: a = 4.934 Å, b = 5.362 Å, c = 8.583 Å, α = 107.41 °, β = 90.23 °, γ = 116.80 °
Li ×1 at 0.8074 0.6057 0.9467; neighbours 6 F at 1.76–2.29 Å
Li ×1 at 0.9489 0.9062 0.3119; neighbours 6 F at 1.83–2.28 Å
Li ×1 at 0.0182 0.0509 0.6564; neighbours 5 F at 1.81–2.25 Å, 1 O at 2.15 Å
Li ×1 at 0.7185 0.4261 0.5852; neighbours 5 F at 1.83–2.25 Å, 1 O at 2.24 Å
Li ×1 at 0.2103 0.4574 0.0804; neighbours 6 F at 1.92–2.34 Å
Li ×1 at 0.5089 0.0501 0.1895; neighbours 6 F at 1.91–2.25 Å
Mn ×1 at 0.2670 0.5379 0.4293; neighbours 5 F at 1.87–2.06 Å, 1 O at 1.88 Å
Mn ×1 at 0.4891 0.9715 0.8195; neighbours 1 O at 1.77 Å, 5 F at 1.82–1.90 Å
O ×1 at 0.5366 0.7529 0.6329; neighbours 2 Mn at 1.77–1.88 Å, 2 Li at 2.15–2.24 Å
F ×1 at 0.0689 0.7594 0.7841; neighbours 1 Mn at 1.83 Å, 3 Li at 2.01–2.25 Å
F ×1 at 0.5273 0.7416 0.2752; neighbours 3 Li at 1.84–2.04 Å, 1 Mn at 2.05 Å
F ×1 at 0.9069 0.2208 0.8659; neighbours 1 Mn at 1.84 Å, 3 Li at 1.96–2.25 Å
F ×1 at 0.9555 0.2400 0.5288; neighbours 3 Li at 1.81–2.15 Å, 1 Mn at 2.06 Å
F ×1 at 0.4727 0.2398 0.0171; neighbours 1 Mn at 1.90 Å, 3 Li at 2.08–2.18 Å
F ×1 at 0.0458 0.7493 0.4721; neighbours 1 Mn at 1.87 Å, 3 Li at 1.95–2.25 Å
F ×1 at 0.5330 0.7655 0.9434; neighbours 1 Mn at 1.82 Å, 3 Li at 1.90–2.34 Å
F ×1 at 0.0836 0.7593 0.1256; neighbours 4 Li at 1.76–1.92 Å
F ×1 at 0.4433 0.2826 0.3891; neighbours 3 Li at 1.88–2.28 Å, 1 Mn at 1.88 Å
F ×1 at 0.4616 0.2263 0.7238; neighbours 1 Mn at 1.84 Å, 3 Li at 1.93–2.29 Å
F ×1 at 0.9845 0.2715 0.2324; neighbours 1 Mn at 1.89 Å, 3 Li at 1.93–2.20 Å
Volume 190.8 Å³ per formula unit, formation energy -57.87 eV per formula unit

### Rb2LaI5
Space group Pnma (No. 62), 32 atoms in the conventional cell
Cell: a = 14.382 Å, b = 10.026 Å, c = 9.128 Å
Rb ×8 at 0.1713 0.5072 0.9308; neighbours 9 I at 3.61–4.24 Å
La ×4 at 0.4932 0.2500 0.9200; neighbours 7 I at 3.19–3.30 Å
I ×4 at 0.3117 0.2500 0.1211; neighbours 1 La at 3.19 Å, 4 Rb at 3.71–3.74 Å
I ×8 at 0.4271 0.5472 0.8249; neighbours 2 La at 3.25–3.30 Å, 3 Rb at 3.83–4.24 Å
I ×4 at 0.4943 0.2500 0.5661; neighbours 1 La at 3.23 Å, 4 Rb at 3.62 Å
I ×4 at 0.2101 0.2500 0.6561; neighbours 1 La at 3.20 Å, 4 Rb at 3.61–3.64 Å
Volume 329.0 Å³ per formula unit, formation energy -14.15 eV per formula unit

### Li4Mn5Ti2O12
Space group P2_1 (No. 4), 46 atoms in the conventional cell
Cell: a = 5.195 Å, b = 8.879 Å, c = 9.979 Å, β = 99.91 °
Li ×2 at 0.4932 0.9063 0.7426; neighbours 6 O at 2.01–2.35 Å
Li ×2 at 0.0023 0.9110 0.2619; neighbours 6 O at 2.00–2.37 Å
Li ×2 at 0.7441 0.5826 0.5012; neighbours 6 O at 2.07–2.21 Å
Li ×2 at 0.9885 0.5732 0.2675; neighbours 5 O at 2.04–2.34 Å
Ti ×2 at 0.2542 0.7577 0.5062; neighbours 6 O at 1.87–2.10 Å
Ti ×2 at 0.7471 0.7570 0.9970; neighbours 6 O at 1.88–2.07 Å, 1 Mn at 2.89 Å
Mn ×2 at 0.2506 0.9238 0.0031; neighbours 6 O at 1.93–2.21 Å
Mn ×2 at 0.7467 0.9261 0.4948; neighbours 6 O at 1.92–2.23 Å
Mn ×2 at 0.5026 0.7504 0.2588; neighbours 6 O at 2.08–2.29 Å
Mn ×2 at 0.2565 0.5821 0.9994; neighbours 6 O at 2.12–2.18 Å, 1 Ti at 2.89 Å
Mn ×2 at 0.9756 0.7324 0.7392; neighbours 6 O at 2.10–2.45 Å
O ×2 at 0.3493 0.8996 0.3848; neighbours 1 Ti at 1.87 Å, 2 Li at 2.00–2.09 Å, 2 Mn at 2.08–2.18 Å
O ×2 at 0.6468 0.8975 0.1188; neighbours 1 Ti at 1.88 Å, 3 Mn at 2.13–2.19 Å, 1 Li at 2.13 Å
O ×2 at 0.6136 0.7699 0.6045; neighbours 1 Ti at 1.96 Å, 2 Mn at 1.96–2.14 Å, 2 Li at 2.01–2.13 Å
O ×2 at 0.3873 0.7692 0.8962; neighbours 3 Mn at 1.95–2.45 Å, 1 Ti at 1.97 Å, 1 Li at 2.10 Å
O ×2 at 0.8598 0.8997 0.8771; neighbours 1 Ti at 1.90 Å, 2 Li at 2.13–2.34 Å, 3 Mn at 2.18–2.21 Å
O ×2 at 0.1372 0.9000 0.6256; neighbours 1 Ti at 1.91 Å, 3 Li at 2.01–2.21 Å, 2 Mn at 2.13–2.23 Å
O ×2 at 0.3487 0.5865 0.3879; neighbours 2 Mn at 1.96–2.18 Å, 1 Ti at 2.04 Å, 3 Li at 2.05–2.30 Å
O ×2 at 0.8779 0.7638 0.3889; neighbours 2 Mn at 1.98–2.15 Å, 3 Li at 2.00–2.21 Å, 1 Ti at 2.10 Å
O ×2 at 0.6511 0.5850 0.1133; neighbours 3 Mn at 1.97–2.29 Å, 1 Ti at 2.03 Å, 2 Li at 2.13–2.35 Å
O ×2 at 0.1191 0.7654 0.1106; neighbours 3 Mn at 1.96–2.27 Å, 1 Ti at 2.07 Å, 1 Li at 2.15 Å
O ×2 at 0.8673 0.5854 0.8929; neighbours 3 Mn at 1.93–2.16 Å, 1 Ti at 2.00 Å, 1 Li at 2.37 Å
O ×2 at 0.1246 0.5846 0.6067; neighbours 2 Mn at 1.92–2.10 Å, 1 Ti at 2.01 Å, 2 Li at 2.07–2.20 Å
Volume 226.7 Å³ per formula unit, formation energy -56.05 eV per formula unit

### LiBe
Space group Pm-3m (No. 221), 2 atoms in the conventional cell
Cell: a = 2.822 Å
Li ×1 at 0.0000 0.0000 0.0000; neighbours 8 Be at 2.44 Å, 6 Li at 2.82 Å
Be ×1 at 0.5000 0.5000 0.5000; neighbours 8 Li at 2.44 Å
Volume 22.5 Å³ per formula unit, formation energy 0.74 eV per formula unit
Same arrangement of atoms: MgAl, YAl, CaPd, PuSb

### Li2NiTi4P4O20
Space group P-1 (No. 2), 31 atoms in the conventional cell
Cell: a = 6.382 Å, b = 7.218 Å, c = 7.337 Å, α = 90.13 °, β = 90.20 °, γ = 90.87 °
Li ×1 at 0.0000 0.0000 0.0000; neighbours 6 O at 2.08–2.20 Å
Li ×1 at 0.5000 0.0000 0.0000; neighbours 6 O at 1.99–2.17 Å
Ti ×2 at 0.2360 0.7750 0.6643; neighbours 6 O at 1.71–2.23 Å
Ti ×2 at 0.2488 0.7198 0.1637; neighbours 6 O at 1.71–2.21 Å
Ni ×1 at 0.5000 0.5000 0.5000; neighbours 6 O at 2.02–2.10 Å
P ×2 at 0.2546 0.3683 0.8739; neighbours 4 O at 1.53–1.54 Å
P ×2 at 0.2525 0.1255 0.3738; neighbours 4 O at 1.52–1.54 Å
O ×2 at 0.0575 0.2462 0.8610; neighbours 1 P at 1.53 Å, 1 Ti at 1.98 Å, 1 Li at 2.08 Å
O ×2 at 0.0589 0.2459 0.3721; neighbours 1 P at 1.52 Å, 1 Ti at 1.90 Å
O ×2 at 0.2580 0.0114 0.5483; neighbours 1 P at 1.52 Å, 1 Ti at 1.91 Å
O ×2 at 0.2438 0.4849 0.0477; neighbours 1 P at 1.53 Å, 1 Ti at 1.90 Å
O ×2 at 0.2425 0.8419 0.8876; neighbours 2 Ti at 1.71–2.21 Å, 2 Li at 2.11–2.15 Å
O ×2 at 0.2738 0.6545 0.3866; neighbours 2 Ti at 1.71–2.23 Å, 1 Ni at 2.02 Å
O ×2 at 0.2739 0.4965 0.7064; neighbours 1 P at 1.54 Å, 1 Ti at 2.05 Å, 1 Ni at 2.10 Å
O ×2 at 0.2544 0.9995 0.2040; neighbours 1 P at 1.54 Å, 1 Ti at 2.04 Å, 2 Li at 2.17–2.20 Å
O ×2 at 0.4446 0.2430 0.8824; neighbours 1 P at 1.53 Å, 1 Li at 1.99 Å, 1 Ti at 2.00 Å
O ×2 at 0.4448 0.2555 0.3676; neighbours 1 P at 1.53 Å, 1 Ni at 2.04 Å, 1 Ti at 2.07 Å
Volume 337.9 Å³ per formula unit, formation energy -87.13 eV per formula unit

### Dy2Pd2Cd
Space group P4/mbm (No. 127), 10 atoms in the conventional cell
Cell: a = 7.621 Å, c = 3.675 Å
Dy ×4 at 0.6706 0.1706 0.5000; neighbours 6 Pd at 2.83–2.95 Å, 4 Cd at 3.37 Å, 7 Dy at 3.67–4.00 Å
Cd ×2 at 0.0000 0.0000 0.0000; neighbours 4 Pd at 2.99 Å, 8 Dy at 3.37 Å
Pd ×4 at 0.6301 0.8699 0.0000; neighbours 1 Pd at 2.80 Å, 6 Dy at 2.83–2.95 Å, 2 Cd at 2.99 Å
Volume 106.7 Å³ per formula unit, formation energy -4.14 eV per formula unit
Same arrangement of atoms: Pr2Au2In, La2Pd2Pb, Ce2Pd2Sn, Pu2Pt2Sn

### Te
Space group Cmmm (No. 65), 2 atoms in the conventional cell
Cell: a = 4.395 Å, b = 4.513 Å, c = 3.152 Å
Te ×2 at 0.5000 0.0000 0.5000; neighbours 6 Te at 3.15 Å
Volume 31.3 Å³ per formula unit, formation energy 0.07 eV per formula unit